# Relaxed crystal structures (computed, ±0.7 kcal/mol per atom)

### AgGaSnSe4
Space group I-4 (No. 82), 14 atoms in the conventional cell
Cell: a = 5.831 Å, c = 10.761 Å
Ga ×2 at 0.5000 0.5000 0.5000; neighbours 4 Se at 2.42 Å
Ag ×2 at 0.5000 0.0000 0.7500; neighbours 4 Se at 2.63 Å
Sn ×2 at 0.0000 0.5000 0.7500; neighbours 4 Se at 2.53 Å
Se ×8 at 0.2514 0.2656 0.8937; neighbours 1 Ga at 2.42 Å, 1 Sn at 2.53 Å, 1 Ag at 2.63 Å
Volume 182.9 Å³ per formula unit, formation energy -82 kcal/mol

### AgGaSnSe4
Space group I-4 (No. 82), 14 atoms in the conventional cell
Cell: a = 5.803 Å, c = 10.796 Å
Ga ×2 at 0.0000 0.0000 0.5000; neighbours 4 Se at 2.41 Å
Ag ×2 at 0.5000 0.5000 0.5000; neighbours 4 Se at 2.63 Å
Sn ×2 at 0.0000 0.5000 0.7500; neighbours 4 Se at 2.54 Å
Se ×8 at 0.2526 0.7854 0.6345; neighbours 1 Ga at 2.41 Å, 1 Sn at 2.54 Å, 1 Ag at 2.63 Å
Volume 181.8 Å³ per formula unit, formation energy -82 kcal/mol

### AgGaTeSe
Space group I2_12_12_1 (No. 24), 16 atoms in the conventional cell
Cell: a = 6.038 Å, b = 6.250 Å, c = 11.403 Å
Ga ×4 at 0.0000 0.2500 0.8810; neighbours 2 Se at 2.43 Å, 2 Te at 2.59 Å
Ag ×4 at 0.5000 0.7500 0.8901; neighbours 2 Se at 2.66 Å, 2 Te at 2.74 Å
Te ×4 at 0.7631 0.5000 0.7500; neighbours 2 Ga at 2.59 Å, 2 Ag at 2.74 Å
Se ×4 at 0.2500 0.4629 0.0000; neighbours 2 Ga at 2.43 Å, 2 Ag at 2.66 Å
Volume 107.6 Å³ per formula unit, formation energy -41 kcal/mol